Relaxed crystal structures (calculated, from a machine-learned potential, ±0.05 eV per atom)

LuMnSn2
Space group Pbam (No. 55), 48 atoms in the conventional cell
Cell: a = 10.228 Å, b = 11.256 Å, c = 8.864 Å
Lu ×8 at 0.8317 0.9535 0.2428; neighbours 8 Sn at 3.02–3.27 Å, 4 Mn at 3.36–3.51 Å, 5 Lu at 3.60–4.56 Å
Lu ×4 at 0.8361 0.6800 0.0000; neighbours 7 Sn at 3.00–3.23 Å, 6 Mn at 3.40–3.48 Å, 4 Lu at 3.75 Å
Mn ×8 at 0.5861 0.7553 0.2478; neighbours 6 Sn at 2.70–2.86 Å, 1 Mn at 2.89 Å, 5 Lu at 3.36–3.51 Å
Mn ×4 at 0.5000 0.0000 0.2423; neighbours 6 Sn at 2.78–2.84 Å, 2 Mn at 2.89 Å, 4 Lu at 3.40–3.43 Å
Sn ×8 at 0.8331 0.6816 0.3382; neighbours 3 Mn at 2.78–2.80 Å, 4 Sn at 2.87–3.41 Å, 3 Lu at 3.00–3.19 Å
Sn ×4 at 0.5383 0.6244 0.5000; neighbours 2 Mn at 2.72 Å, 6 Sn at 2.91–3.40 Å, 4 Lu at 3.23–3.27 Å
Sn ×4 at 0.5414 0.6215 0.0000; neighbours 2 Mn at 2.70 Å, 2 Sn at 2.86–3.28 Å, 6 Lu at 3.07–3.15 Å
Sn ×4 at 0.6300 0.9084 0.5000; neighbours 4 Mn at 2.84–2.86 Å, 2 Lu at 3.12 Å, 4 Sn at 3.33–3.41 Å
Sn ×4 at 0.6335 0.9006 0.0000; neighbours 4 Mn at 2.78 Å, 5 Lu at 3.02–3.23 Å, 1 Sn at 3.28 Å
Volume 85.0 Å³ per formula unit, formation energy -1.87 eV per formula unit

NiY6I10
Space group P-1 (No. 2), 17 atoms in the conventional cell
Cell: a = 7.524 Å, b = 9.439 Å, c = 9.450 Å, α = 107.52 °, β = 97.08 °, γ = 105.12 °
Y ×2 at 0.8867 0.9608 0.2412; neighbours 5 I at 3.08–3.23 Å
Y ×2 at 0.0281 0.7141 0.9137; neighbours 5 I at 3.01–3.22 Å
Y ×2 at 0.6508 0.8740 0.8343; neighbours 5 I at 3.00–3.25 Å
Ni ×1 at 0.0000 0.0000 0.0000
I ×2 at 0.6357 0.5368 0.7220; neighbours 2 Y at 3.00 Å
I ×2 at 0.7307 0.9099 0.5311; neighbours 3 Y at 3.08–3.23 Å
I ×2 at 0.0886 0.3748 0.8137; neighbours 3 Y at 3.10–3.22 Å
I ×2 at 0.4512 0.8098 0.0950; neighbours 4 Y at 3.15–3.18 Å
I ×2 at 0.2167 0.7338 0.6429; neighbours 3 Y at 3.10–3.25 Å
Volume 602.8 Å³ per formula unit, formation energy -23.80 eV per formula unit

SrBeSm2O5
Space group Pna2_1 (No. 33), 36 atoms in the conventional cell
Cell: a = 9.425 Å, b = 6.461 Å, c = 7.152 Å
Sr ×4 at 0.1748 0.5828 0.9807; neighbours 9 O at 2.49–2.82 Å
Sm ×4 at 0.0229 0.0959 0.7470; neighbours 8 O at 2.30–2.86 Å
Sm ×4 at 0.6728 0.9265 0.5266; neighbours 9 O at 2.41–2.78 Å
Be ×4 at 0.8988 0.6920 0.7491; neighbours 4 O at 1.60–1.69 Å
O ×4 at 0.4901 0.0227 0.7500; neighbours 1 Be at 1.63 Å, 3 Sm at 2.43–2.53 Å, 2 Sr at 2.49 Å
O ×4 at 0.7781 0.1636 0.7468; neighbours 4 Sm at 2.35–2.86 Å, 2 Sr at 2.51–2.55 Å
O ×4 at 0.7243 0.6344 0.7493; neighbours 1 Be at 1.69 Å, 3 Sm at 2.41–2.58 Å, 2 Sr at 2.51–2.56 Å
O ×4 at 0.5700 0.3163 0.0574; neighbours 1 Be at 1.62 Å, 4 Sm at 2.33–2.78 Å, 1 Sr at 2.82 Å
O ×4 at 0.0670 0.1944 0.4430; neighbours 1 Be at 1.60 Å, 3 Sm at 2.30–2.71 Å, 2 Sr at 2.55–2.71 Å
Volume 108.9 Å³ per formula unit, formation energy -31.34 eV per formula unit

Cs3TiF6
Space group I4/mmm (No. 139), 20 atoms in the conventional cell
Cell: a = 6.731 Å, c = 9.373 Å
Cs ×4 at 0.0000 0.5000 0.7500; neighbours 12 F at 3.36–3.39 Å
Cs ×2 at 0.5000 0.5000 0.0000; neighbours 6 F at 2.77 Å
Ti ×2 at 0.5000 0.5000 0.5000; neighbours 6 F at 1.92–1.99 Å
F ×8 at 0.7095 0.2905 0.5000; neighbours 1 Ti at 1.99 Å, 5 Cs at 2.77–3.36 Å
F ×4 at 0.0000 0.0000 0.7955; neighbours 1 Ti at 1.92 Å, 5 Cs at 2.77–3.39 Å
Volume 212.3 Å³ per formula unit, formation energy -32.97 eV per formula unit
Same arrangement of atoms: Cs3PdF6, K3TiF6, K3NiF6, K3MnF6